# Crystal structures (calculated, ±1.2 kcal/mol per atom)

GdDyRh2
Space group Fm-3m (No. 225), 16 atoms in the conventional cell
Cell: a = 6.814 Å
Gd ×4; neighbours 8 Rh at 2.95 Å, 6 Dy at 3.41 Å, 12 Gd at 4.82 Å
Dy ×4; neighbours 8 Rh at 2.95 Å, 6 Gd at 3.41 Å
Rh ×8; neighbours 4 Dy at 2.95 Å, 4 Gd at 2.95 Å, 6 Rh at 3.41 Å
Volume 79.1 Å³ per formula unit, formation energy -74 kcal/mol
Same arrangement of atoms: CeAgCd2, PaTiTc2, TmRh2Pb, TmPaTc2

GdDyTl2
Space group Fm-3m (No. 225), 16 atoms in the conventional cell
Cell: a = 7.525 Å
Gd ×4; neighbours 8 Tl at 3.26 Å, 6 Dy at 3.76 Å
Dy ×4; neighbours 8 Tl at 3.26 Å, 6 Gd at 3.76 Å
Tl ×8; neighbours 4 Dy at 3.26 Å, 4 Gd at 3.26 Å
Volume 106.5 Å³ per formula unit, formation energy -48 kcal/mol
Same arrangement of atoms: CaAu2Cd, ErAgHg2, NaYbPb2, NdEuHg2

Dy5Ge3
Space group P6_3/mcm (No. 193), 16 atoms in the conventional cell
Cell: a = 8.433 Å, c = 6.318 Å
Dy ×4; neighbours 6 Ge at 3.04 Å, 8 Dy at 3.16–3.61 Å
Dy ×6; neighbours 5 Ge at 2.90–3.40 Å, 10 Dy at 3.58–3.77 Å
Ge ×6; neighbours 9 Dy at 2.90–3.40 Å
Volume 194.6 Å³ per formula unit, formation energy -165 kcal/mol
Same arrangement of atoms: Sr5Bi3, Tm5Sb3, Yb5Si3, Y5Pt3

Dy2Ge3
Space group P-6m2 (No. 187), 5 atoms in the conventional cell
Cell: a = 4.309 Å, c = 7.098 Å
Dy ×2; neighbours 9 Ge at 2.98–3.13 Å, 8 Dy at 3.29–4.31 Å
Ge ×1; neighbours 3 Ge at 2.49 Å, 6 Dy at 3.13 Å
Ge ×1; neighbours 6 Dy at 2.98 Å
Ge ×1; neighbours 3 Ge at 2.49 Å, 6 Dy at 3.13 Å
Volume 114.1 Å³ per formula unit, formation energy -63 kcal/mol

Dy11Ge10
Space group I4/mmm (No. 139), 84 atoms in the conventional cell
Cell: a = 10.785 Å, c = 16.324 Å
Dy ×4; neighbours 9 Ge at 3.20–3.74 Å, 8 Dy at 3.59–3.66 Å
Dy ×8; neighbours 7 Ge at 2.79–3.39 Å, 10 Dy at 3.74–3.93 Å
Dy ×16; neighbours 7 Ge at 2.87–3.07 Å, 8 Dy at 3.36–3.85 Å
Dy ×16; neighbours 7 Ge at 2.86–3.32 Å, 10 Dy at 3.47–4.28 Å
Ge ×16; neighbours 1 Ge at 2.54 Å, 8 Dy at 2.87–3.39 Å
Ge ×4; neighbours 9 Dy at 3.00–3.74 Å
Ge ×8; neighbours 2 Ge at 2.59 Å, 7 Dy at 3.02–3.20 Å
Ge ×4; neighbours 8 Dy at 2.86–3.07 Å
Ge ×8; neighbours 8 Dy at 2.79–3.32 Å
Volume 474.7 Å³ per formula unit, formation energy -461 kcal/mol
Same arrangement of atoms: Y11Ge10

DyGe3
Space group Cmcm (No. 63), 16 atoms in the conventional cell
Cell: a = 3.994 Å, b = 20.706 Å, c = 3.887 Å
Dy ×4; neighbours 10 Ge at 2.93–3.22 Å, 6 Dy at 3.89–3.99 Å
Ge ×4; neighbours 5 Ge at 2.48–2.79 Å, 2 Dy at 2.98 Å
Ge ×4; neighbours 2 Ge at 2.53 Å, 6 Dy at 2.93–3.22 Å
Ge ×4; neighbours 5 Ge at 2.48–2.79 Å, 2 Dy at 2.97 Å
Volume 80.4 Å³ per formula unit, formation energy -47 kcal/mol

Dy11Ge18
Space group Fdd2 (No. 43), 232 atoms in the conventional cell
Cell: a = 13.678 Å, b = 62.640 Å, c = 5.696 Å
Dy ×16; neighbours 10 Ge at 2.93–3.46 Å, 8 Dy at 3.89–4.13 Å
Dy ×16; neighbours 10 Ge at 2.92–3.42 Å, 8 Dy at 3.89–4.11 Å
Dy ×16; neighbours 10 Ge at 2.93–3.44 Å, 8 Dy at 3.84–4.14 Å
Dy ×16; neighbours 10 Ge at 2.91–3.42 Å, 8 Dy at 3.90–4.11 Å
Dy ×8; neighbours 10 Ge at 2.92–3.18 Å, 8 Dy at 3.84–4.14 Å
Dy ×16; neighbours 9 Ge at 2.94–3.37 Å, 8 Dy at 3.90–4.10 Å
Ge ×16; neighbours 2 Ge at 2.56 Å, 6 Dy at 2.93–3.28 Å
Ge ×16; neighbours 3 Ge at 2.55–2.62 Å, 6 Dy at 2.98–3.13 Å
Ge ×16; neighbours 2 Ge at 2.54–2.61 Å, 6 Dy at 2.92–3.42 Å
Ge ×16; neighbours 3 Ge at 2.54–2.60 Å, 6 Dy at 2.95–3.14 Å
Ge ×16; neighbours 2 Ge at 2.54–2.58 Å, 6 Dy at 2.94–3.20 Å
Ge ×16; neighbours 2 Ge at 2.55–2.60 Å, 6 Dy at 2.92–3.42 Å
Ge ×16; neighbours 3 Ge at 2.54–2.61 Å, 6 Dy at 2.97–3.14 Å
Ge ×16; neighbours 2 Ge at 2.54–2.62 Å, 6 Dy at 2.91–3.46 Å
Ge ×16; neighbours 2 Ge at 2.54–2.58 Å, 6 Dy at 2.93–3.21 Å
Volume 610.0 Å³ per formula unit, formation energy -534 kcal/mol

Dy2InGe2
Space group P4/mbm (No. 127), 10 atoms in the conventional cell
Cell: a = 7.253 Å, c = 4.182 Å
Dy ×4; neighbours 6 Ge at 2.93–3.04 Å, 4 In at 3.39 Å, 7 Dy at 3.63–4.18 Å
In ×2; neighbours 4 Ge at 2.88 Å, 8 Dy at 3.39 Å
Ge ×4; neighbours 1 Ge at 2.52 Å, 2 In at 2.88 Å, 6 Dy at 2.93–3.04 Å
Volume 110.0 Å³ per formula unit, formation energy -96 kcal/mol
Same arrangement of atoms: Yb2CdGe2, MgLu2Ge2, Gd2InGe2, MgEr2Si2